Crystal structure (calculated, ±5 kJ/mol per atom)

TbRhZn
Space group Pnma (No. 62), 12 atoms in the conventional cell
Cell: a = 6.882 Å, b = 4.021 Å, c = 8.070 Å
Tb ×4 at 0.5380 0.7500 0.3162; neighbours 6 Rh at 2.89–4.05 Å, 6 Zn at 3.11–3.41 Å, 6 Tb at 3.60–4.02 Å
Zn ×4 at 0.1360 0.7500 0.5627; neighbours 4 Rh at 2.62–2.67 Å, 2 Zn at 2.93 Å, 6 Tb at 3.11–3.41 Å
Rh ×4 at 0.7450 0.2500 0.1235; neighbours 4 Zn at 2.62–2.67 Å, 6 Tb at 2.89–4.05 Å
Volume 55.8 Å³ per formula unit, formation energy -205 kJ/mol